Relaxed crystal structure (computed, machine-learned potential, ±0.05 eV/atom)

KPbN
Space group Cm (No. 8), 6 atoms in the conventional cell
Cell: a = 6.945 Å, b = 6.939 Å, c = 3.408 Å, β = 105.91 °
K ×2 at 0.0544 0.0000 0.9701; neighbours 2 N at 2.65–2.72 Å
Pb ×2 at 0.5713 0.0000 0.2790; neighbours 2 N at 2.18–2.20 Å
N ×2 at 0.3652 0.0000 0.6600; neighbours 2 Pb at 2.18–2.20 Å, 2 K at 2.65–2.72 Å
Volume 79.0 Å³ per formula unit, formation energy 0.383 eV/atom